# Crystal structures (computed, machine-learned potential, ±5 kJ/mol per atom)

### SnN2S6O21
Space group P-1 (No. 2), 60 atoms in the conventional cell
Cell: a = 9.202 Å, b = 9.321 Å, c = 11.276 Å, α = 90.47 °, β = 92.30 °, γ = 117.54 °
Sn ×2 at 0.9700 0.9619 0.7790
S ×2 at 0.0545 0.6674 0.7028
S ×2 at 0.5909 0.8856 0.7094
S ×2 at 0.2150 0.2239 0.6190
S ×2 at 0.8284 0.6082 0.8880
S ×2 at 0.7732 0.1418 0.8785
S ×2 at 0.3535 0.2062 0.8465
N ×2 at 0.6947 0.3494 0.2340
N ×2 at 0.6497 0.3215 0.5573
O ×2 at 0.0042 0.6121 0.8281
O ×2 at 0.6035 0.9564 0.8344
O ×2 at 0.3032 0.3043 0.7474
O ×2 at 0.0187 0.8015 0.6756
O ×2 at 0.7370 0.8640 0.6930
O ×2 at 0.0356 0.1244 0.6536
O ×2 at 0.2508 0.7604 0.7230
O ×2 at 0.4613 0.7000 0.7289
O ×2 at 0.2274 0.3561 0.5528
O ×2 at 0.7045 0.5343 0.7976
O ×2 at 0.8025 0.2413 0.7798
O ×2 at 0.4662 0.1620 0.7978
O ×2 at 0.8325 0.5408 0.9979
O ×2 at 0.7240 0.1719 0.9881
O ×2 at 0.3955 0.3073 0.9493
O ×2 at 0.8893 0.7872 0.8999
O ×2 at 0.8962 0.0797 0.8947
O ×2 at 0.1902 0.0546 0.8607
O ×2 at 0.0059 0.5423 0.6180
O ×2 at 0.5422 0.9567 0.6186
O ×2 at 0.2761 0.1186 0.5798
Volume 428.3 Å³ per formula unit, formation energy -2684 kJ/mol

---

### Sc2TlC
Space group P6_3/mmc (No. 194), 8 atoms in the conventional cell
Cell: a = 3.341 Å, c = 15.018 Å
Sc ×4 at 0.6667 0.3333 0.5814
Tl ×2 at 0.6667 0.3333 0.2500
C ×2 at 0.0000 0.0000 0.5000
Volume 72.6 Å³ per formula unit, formation energy -259 kJ/mol

---

### ZnMn2P2O9
Space group Pnma (No. 62), 56 atoms in the conventional cell
Cell: a = 14.255 Å, b = 6.061 Å, c = 7.352 Å
Mn ×4 at 0.3828 0.7500 0.3562
Mn ×4 at 0.5000 0.5000 0.0000
Zn ×4 at 0.2784 0.7500 0.8486
P ×4 at 0.4290 0.2500 0.3770
P ×4 at 0.1982 0.7500 0.4153
O ×8 at 0.8599 0.0342 0.5945
O ×4 at 0.9755 0.2500 0.3119
O ×4 at 0.4597 0.7500 0.1247
O ×4 at 0.2637 0.7500 0.2470
O ×8 at 0.8599 0.4426 0.1082
O ×4 at 0.4981 0.7500 0.4772
O ×4 at 0.2391 0.2500 0.0835
Volume 158.8 Å³ per formula unit, formation energy -3051 kJ/mol